# Lowest-energy products of mixtures of solids, 0 K (calculated, from a machine-learned potential)

AlCl3 + Mo: no products of lower energy found
TaF5 + SmF3: no products of lower energy found